# Relaxed crystal structures (computed, machine-learned potential, ±5 kJ/mol per atom)

### SmCoSi
Space group P4/nmm (No. 129), 6 atoms in the conventional cell, origin choice 2
Cell: a = 3.956 Å, c = 6.896 Å
Sm ×2 at 0.2500 0.2500 0.3231; neighbours 6 Si at 2.96–3.48 Å, 4 Co at 2.98 Å, 8 Sm at 3.71–3.96 Å
Co ×2 at 0.2500 0.7500 0.0000; neighbours 4 Si at 2.34 Å, 4 Co at 2.80 Å, 4 Sm at 2.98 Å
Si ×2 at 0.2500 0.2500 0.8185; neighbours 4 Co at 2.34 Å, 6 Sm at 2.96–3.48 Å
Volume 53.9 Å³ per formula unit, formation energy -208 kJ/mol

### NaNdHfSnO6
Space group F-43m (No. 216), 40 atoms in the conventional cell
Cell: a = 8.051 Å
Na ×4 at 0.7500 0.7500 0.2500; neighbours 12 O at 2.85 Å
Nd ×4 at 0.7500 0.7500 0.7500; neighbours 12 O at 2.85 Å
Hf ×4 at 0.5000 0.5000 0.5000; neighbours 6 O at 2.03 Å
Sn ×4 at 0.5000 0.0000 0.5000; neighbours 6 O at 2.00 Å
O ×24 at 0.7517 0.5000 0.5000; neighbours 1 Sn at 2.00 Å, 1 Hf at 2.03 Å, 2 Nd at 2.85 Å, 2 Na at 2.85 Å
Volume 130.5 Å³ per formula unit, formation energy -2760 kJ/mol

### K2SnF6
Space group P-3m1 (No. 164), 9 atoms in the conventional cell
Cell: a = 5.816 Å, c = 4.579 Å
K ×2 at 0.3333 0.6667 0.3024; neighbours 12 F at 2.73–2.99 Å
Sn ×1 at 0.0000 0.0000 0.0000; neighbours 6 F at 1.96 Å
F ×6 at 0.8373 0.1627 0.2330; neighbours 1 Sn at 1.96 Å, 4 K at 2.73–2.99 Å
Volume 134.1 Å³ per formula unit, formation energy -2582 kJ/mol

### MgMoP2O7
Space group C2 (No. 5), 22 atoms in the conventional cell
Cell: a = 6.753 Å, b = 8.475 Å, c = 4.532 Å, β = 104.30 °
Mg ×2 at 0.5000 0.2724 0.0000; neighbours 6 O at 2.00–2.21 Å
Mo ×2 at 0.5000 0.6516 0.0000; neighbours 4 O at 2.17–2.18 Å
P ×4 at 0.2990 0.9487 0.5858; neighbours 4 O at 1.49–1.60 Å
O ×2 at 0.5000 0.8845 0.5000; neighbours 2 P at 1.60 Å
O ×4 at 0.2574 0.8162 0.7909; neighbours 1 P at 1.53 Å, 1 Mo at 2.18 Å, 1 Mg at 2.21 Å
O ×4 at 0.1374 0.9554 0.2837; neighbours 1 P at 1.53 Å, 1 Mg at 2.08 Å, 1 Mo at 2.17 Å
O ×4 at 0.3364 0.1061 0.7366; neighbours 1 P at 1.49 Å, 1 Mg at 2.00 Å
Volume 125.7 Å³ per formula unit, formation energy -2485 kJ/mol

### Mg21FeH3Si12O48
Space group P1 (No. 1), 85 atoms in the conventional cell
Cell: a = 5.625 Å, b = 7.617 Å, c = 21.948 Å, α = 87.61 °, β = 89.68 °, γ = 69.07 °
Mg: neighbours 4 to 6 O at 1.88–2.51 Å
Fe: neighbours 5 O at 1.90–2.13 Å
Si: neighbours 4 to 6 O at 1.59–2.01 Å, 0 to 1 Si at 2.62 Å
H: neighbours 1 O at 0.96–0.98 Å
O: neighbours 1 to 5 Mg at 1.88–2.51 Å, 0 to 2 Si at 1.59–2.01 Å, 0 to 1 H at 0.96–0.98 Å, 0 to 1 Fe at 1.90–2.13 Å
Volume 877.6 Å³ per formula unit, formation energy -23794 kJ/mol

### LiFeF4
Space group P2/c (No. 13), 12 atoms in the conventional cell
Cell: a = 5.361 Å, b = 5.512 Å, c = 5.328 Å, β = 117.52 °
Li ×2 at 0.0000 0.5910 0.7500; neighbours 6 F at 1.90–2.19 Å
Fe ×2 at 0.5000 0.1453 0.2500; neighbours 6 F at 1.86–1.98 Å
F ×4 at 0.7040 0.8844 0.5244; neighbours 2 Fe at 1.97 Å, 1 Li at 2.19 Å
F ×4 at 0.7767 0.3701 0.4577; neighbours 1 Fe at 1.86 Å, 2 Li at 1.90–1.98 Å
Volume 69.8 Å³ per formula unit, formation energy -1601 kJ/mol

### Ca2Ni7P4
Space group Pmn2_1 (No. 31), 26 atoms in the conventional cell
Cell: a = 3.676 Å, b = 9.171 Å, c = 10.347 Å
Ca ×2 at 0.5000 0.0606 0.3945; neighbours 6 P at 2.82–2.88 Å, 11 Ni at 2.94–3.27 Å, 3 Ca at 3.68–4.12 Å
Ca ×2 at 0.5000 0.4379 0.1779; neighbours 5 P at 2.93–3.02 Å, 12 Ni at 2.96–3.54 Å, 3 Ca at 3.68–4.12 Å
Ni ×2 at 0.5000 0.0603 0.7001; neighbours 4 P at 2.27–2.37 Å, 5 Ni at 2.47–2.65 Å, 3 Ca at 2.94–3.16 Å
Ni ×2 at 0.5000 0.7285 0.5086; neighbours 4 P at 2.25–2.35 Å, 5 Ni at 2.44–2.67 Å, 3 Ca at 2.96–3.27 Å
Ni ×2 at 0.5000 0.0953 0.0957; neighbours 4 P at 2.25–2.36 Å, 4 Ni at 2.57–2.61 Å, 4 Ca at 3.11–3.25 Å
Ni ×2 at 0.5000 0.7496 0.2739; neighbours 3 P at 2.15–2.30 Å, 7 Ni at 2.44–2.65 Å, 2 Ca at 3.03–3.11 Å
Ni ×2 at 0.5000 0.3049 0.6005; neighbours 3 P at 2.17–2.30 Å, 6 Ni at 2.47–2.98 Å, 3 Ca at 3.09 Å
Ni ×2 at 0.5000 0.6835 0.9143; neighbours 4 P at 2.28–2.41 Å, 3 Ni at 2.50–2.67 Å, 5 Ca at 2.99–3.54 Å
Ni ×2 at 0.5000 0.4150 0.8718; neighbours 3 P at 2.16–2.27 Å, 6 Ni at 2.50–2.98 Å, 3 Ca at 3.04–3.17 Å
P ×2 at 0.5000 0.1800 0.8920; neighbours 7 Ni at 2.16–2.35 Å, 2 Ca at 2.87 Å
P ×2 at 0.5000 0.8437 0.0834; neighbours 7 Ni at 2.15–2.37 Å, 2 Ca at 2.82 Å
P ×2 at 0.5000 0.8122 0.7126; neighbours 5 Ni at 2.25–2.40 Å, 4 Ca at 2.88–2.96 Å
P ×2 at 0.5000 0.4792 0.4588; neighbours 6 Ni at 2.17–2.41 Å, 3 Ca at 2.93–3.02 Å
Volume 174.4 Å³ per formula unit, formation energy -974 kJ/mol

### Mg6CoSn
Space group Amm2 (No. 38), 16 atoms in the conventional cell
Cell: a = 4.861 Å, b = 6.207 Å, c = 10.640 Å
Mg ×4 at 0.5000 0.7476 0.9153; neighbours 8 Mg at 3.01–3.13 Å, 2 Co at 3.06–3.10 Å, 2 Sn at 3.07–3.09 Å
Mg ×4 at 0.0000 0.7656 0.0867; neighbours 8 Mg at 2.91–3.30 Å, 2 Co at 2.96 Å, 2 Sn at 3.06 Å
Mg ×2 at 0.0000 0.5000 0.8263; neighbours 10 Mg at 2.93–3.22 Å, 2 Co at 2.97 Å
Mg ×2 at 0.0000 0.5000 0.3364; neighbours 10 Mg at 3.01–3.13 Å, 2 Sn at 3.02 Å
Co ×2 at 0.5000 0.5000 0.6666; neighbours 10 Mg at 2.96–3.10 Å, 2 Sn at 3.10 Å
Sn ×2 at 0.5000 0.5000 0.1674; neighbours 10 Mg at 3.02–3.09 Å, 2 Co at 3.10 Å
Volume 160.5 Å³ per formula unit, formation energy 42 kJ/mol


# Relaxed crystal structures (±0.05 eV per atom)

### PtH4P4IO10
Space group I4/m (No. 87), 80 atoms in the conventional cell
Cell: a = 8.751 Å, c = 14.551 Å
P ×16 at 0.7731 0.4544 0.4021; neighbours 3 O at 1.48–1.60 Å
H ×16 at 0.7337 0.2351 0.3457; neighbours 1 O at 1.01 Å
Pt ×4 at 0.5000 0.5000 0.4040; neighbours 1 I at 2.59 Å
I ×4 at 0.5000 0.5000 0.2257; neighbours 1 Pt at 2.59 Å
O ×8 at 0.8164 0.3821 0.5000; neighbours 2 P at 1.60 Å
O ×16 at 0.8081 0.3212 0.3352; neighbours 1 H at 1.01 Å, 1 P at 1.55 Å
O ×16 at 0.8591 0.5957 0.3825; neighbours 1 P at 1.48 Å
Volume 278.6 Å³ per formula unit, formation energy -28.64 eV per formula unit

### TlV3O8
Space group P2_1/m (No. 11), 24 atoms in the conventional cell
Cell: a = 4.955 Å, b = 8.371 Å, c = 7.714 Å, β = 96.19 °
Tl ×2 at 0.0453 0.2500 0.9449; neighbours 6 O at 2.73–2.93 Å
V ×4 at 0.4378 0.9459 0.6888; neighbours 5 O at 1.60–2.00 Å
V ×2 at 0.0818 0.2500 0.4251; neighbours 6 O at 1.60–2.27 Å
O ×4 at 0.8865 0.4009 0.2608; neighbours 2 V at 1.73–1.97 Å, 1 Tl at 2.93 Å
O ×4 at 0.4339 0.9320 0.1653; neighbours 1 V at 1.60 Å, 1 Tl at 2.87 Å
O ×2 at 0.1269 0.7500 0.4303; neighbours 1 V at 1.60 Å, 1 Tl at 2.93 Å
O ×4 at 0.6876 0.5858 0.5055; neighbours 3 V at 1.83–2.00 Å
O ×2 at 0.4066 0.2500 0.2390; neighbours 3 V at 1.87–2.27 Å, 1 Tl at 2.73 Å
Volume 159.0 Å³ per formula unit, formation energy -26.34 eV per formula unit

### VAu4
Space group I4/m (No. 87), 10 atoms in the conventional cell
Cell: a = 6.396 Å, c = 3.973 Å
V ×2 at 0.0000 0.0000 0.0000; neighbours 12 Au at 2.82–2.85 Å
Au ×8 at 0.7042 0.1031 0.5000; neighbours 9 Au at 2.80–2.93 Å, 3 V at 2.82–2.85 Å
Volume 81.3 Å³ per formula unit, formation energy -0.18 eV per formula unit